Crystal structure (calculated, from a machine-learned potential, ±3 kJ/mol per atom)

CsYW2O8
Space group C2/c (No. 15), 48 atoms in the conventional cell
Cell: a = 10.670 Å, b = 10.520 Å, c = 7.560 Å, β = 130.24 °
Cs ×4 at 0.0000 0.1957 0.2500; neighbours 14 O at 2.91–3.90 Å
Y ×4 at 0.0000 0.7715 0.2500; neighbours 8 O at 2.29–2.72 Å
W ×8 at 0.8067 0.5034 0.2721; neighbours 6 O at 1.78–2.27 Å
O ×8 at 0.8150 0.4323 0.0668; neighbours 2 W at 1.78–2.27 Å, 2 Cs at 2.91 Å
O ×8 at 0.2752 0.6577 0.3707; neighbours 1 W at 1.83 Å, 2 Y at 2.38–2.72 Å, 2 Cs at 3.09–3.90 Å
O ×8 at 0.0226 0.6078 0.4681; neighbours 2 W at 1.98–2.07 Å, 1 Y at 2.29 Å, 1 Cs at 3.09 Å
O ×8 at 0.6327 0.4207 0.2011; neighbours 1 W at 1.79 Å, 1 Y at 2.30 Å, 2 Cs at 2.98–3.35 Å
Volume 161.9 Å³ per formula unit, formation energy -3164 kJ/mol